Relaxed crystal structures (computed, ±0.05 eV/atom)

### Co2La3S7
Space group P6_3 (No. 173), 24 atoms in the conventional cell
Cell: a = 9.949 Å, c = 6.162 Å
La ×6 at 0.1575 0.3874 0.2290; neighbours 7 S at 2.80–3.03 Å
Co ×2 at 0.0000 0.0000 0.0539; neighbours 6 S at 2.31–2.37 Å
Co ×2 at 0.3333 0.6667 0.6414; neighbours 4 S at 2.24–2.29 Å
S ×6 at 0.0840 0.2039 0.8115; neighbours 2 Co at 2.31–2.37 Å, 3 La at 2.94–3.03 Å
S ×6 at 0.4300 0.5179 0.5058; neighbours 1 Co at 2.29 Å, 3 La at 2.82–3.01 Å
S ×2 at 0.3333 0.6667 0.0056; neighbours 1 Co at 2.24 Å, 3 La at 2.80 Å
Volume 264.1 Å³ per formula unit, formation energy -1.656 eV/atom

---

### Cu15Al4
Space group P4/mmm (No. 123), 19 atoms in the conventional cell
Cell: a = 3.645 Å, c = 17.885 Å
Al ×2 at 0.0000 0.0000 0.1909; neighbours 12 Cu at 2.57–2.59 Å
Al ×2 at 0.0000 0.0000 0.3970; neighbours 12 Cu at 2.58–2.60 Å
Cu ×1 at 0.5000 0.5000 0.0000; neighbours 8 Cu at 2.43 Å
Cu ×2 at 0.5000 0.5000 0.1906; neighbours 8 Cu at 2.57–2.59 Å, 4 Al at 2.58 Å
Cu ×2 at 0.5000 0.5000 0.3967; neighbours 4 Al at 2.58 Å, 8 Cu at 2.59 Å
Cu ×4 at 0.5000 0.0000 0.0895; neighbours 9 Cu at 2.43–3.20 Å, 2 Al at 2.57 Å
Cu ×4 at 0.5000 0.0000 0.2937; neighbours 8 Cu at 2.58 Å, 4 Al at 2.59 Å
Cu ×2 at 0.5000 0.0000 0.5000; neighbours 8 Cu at 2.58–2.60 Å, 4 Al at 2.59 Å
Volume 237.6 Å³ per formula unit, formation energy -0.091 eV/atom